Relaxed crystal structures (calculated, ±0.05 eV/atom)

### LiCuF4
Space group P-1 (No. 2), 36 atoms in the conventional cell
Cell: a = 6.091 Å, b = 7.889 Å, c = 9.273 Å, α = 102.04 °, β = 103.76 °, γ = 91.01 °
Li ×2 at 0.4777 0.9244 0.1206; neighbours 4 F at 1.83–2.00 Å
Li ×2 at 0.9606 0.5494 0.2591; neighbours 4 F at 1.84–2.09 Å
Li ×2 at 0.9989 0.9620 0.3376; neighbours 6 F at 1.91–2.10 Å
Cu ×2 at 0.0600 0.1755 0.9925; neighbours 6 F at 1.81–1.94 Å
Cu ×2 at 0.4470 0.4010 0.2477; neighbours 5 F at 1.70–2.30 Å
Cu ×2 at 0.7144 0.2111 0.4602; neighbours 6 F at 1.81–2.11 Å
F ×2 at 0.7687 0.2301 0.9714; neighbours 1 Cu at 1.81 Å, 1 Li at 1.83 Å
F ×2 at 0.9092 0.7375 0.1702; neighbours 1 Cu at 1.83 Å, 2 Li at 1.84–2.06 Å
F ×2 at 0.3689 0.1328 0.0407; neighbours 1 Cu at 1.88 Å, 2 Li at 1.93–2.00 Å
F ×2 at 0.5135 0.5448 0.1489; neighbours 1 Cu at 1.70 Å
F ×2 at 0.7415 0.3872 0.3214; neighbours 2 Cu at 1.77–2.11 Å, 1 Li at 2.09 Å
F ×2 at 0.1494 0.3850 0.1450; neighbours 2 Cu at 1.82–1.91 Å, 1 Li at 2.05 Å
F ×2 at 0.0271 0.0430 0.1410; neighbours 2 Cu at 1.88–1.94 Å, 1 Li at 2.10 Å
F ×2 at 0.6928 0.0274 0.2959; neighbours 1 Cu at 1.85 Å, 2 Li at 1.85–1.91 Å
F ×2 at 0.4030 0.2573 0.3650; neighbours 2 Cu at 1.78–1.97 Å
F ×2 at 0.3111 0.9167 0.4032; neighbours 1 Cu at 1.81 Å, 1 Li at 1.92 Å
F ×2 at 0.9811 0.8146 0.4897; neighbours 1 Cu at 1.83 Å, 2 Li at 2.03–2.10 Å
F ×2 at 0.2560 0.5870 0.3928; neighbours 2 Cu at 1.84–2.30 Å, 1 Li at 1.91 Å
Volume 70.4 Å³ per formula unit, formation energy -1.943 eV/atom

### CHCl6F3O5SSb2
Space group P2_1/c (No. 14), 76 atoms in the conventional cell
Cell: a = 9.221 Å, b = 9.587 Å, c = 17.421 Å, β = 108.17 °
Sb ×4 at 0.7761 0.2161 0.0388; neighbours 3 O at 1.94–2.22 Å, 3 Cl at 2.29 Å
Sb ×4 at 0.8624 0.4535 0.1720; neighbours 3 O at 1.94–2.27 Å, 3 Cl at 2.28 Å
H ×4 at 0.7440 0.4985 0.0051; neighbours 1 O at 0.98 Å
C ×4 at 0.4671 0.2083 0.1801; neighbours 3 F at 1.32 Å, 1 S at 1.84 Å
S ×4 at 0.4927 0.3364 0.1071; neighbours 3 O at 1.43–1.47 Å, 1 C at 1.84 Å
Cl ×4 at 0.8871 0.4364 0.3063; neighbours 1 Sb at 2.28 Å
Cl ×4 at 0.6400 0.2377 0.9043; neighbours 1 Sb at 2.30 Å
Cl ×4 at 0.7953 0.6844 0.1534; neighbours 1 Sb at 2.29 Å
Cl ×4 at 0.0102 0.1917 0.0203; neighbours 1 Sb at 2.29 Å
Cl ×4 at 0.7213 0.9866 0.0543; neighbours 1 Sb at 2.29 Å
Cl ×4 at 0.1130 0.4809 0.1801; neighbours 1 Sb at 2.29 Å
O ×4 at 0.8475 0.2537 0.1539; neighbours 2 Sb at 1.94 Å
O ×4 at 0.7922 0.4301 0.0476; neighbours 1 H at 0.98 Å, 2 Sb at 2.06 Å
O ×4 at 0.5460 0.2546 0.0500; neighbours 1 S at 1.47 Å, 1 Sb at 2.22 Å
O ×4 at 0.6084 0.4335 0.1546; neighbours 1 S at 1.46 Å, 1 Sb at 2.27 Å
O ×4 at 0.3451 0.3959 0.0721; neighbours 1 S at 1.43 Å
F ×4 at 0.5986 0.1482 0.2179; neighbours 1 C at 1.32 Å
F ×4 at 0.3678 0.1135 0.1414; neighbours 1 C at 1.32 Å
F ×4 at 0.4151 0.2740 0.2329; neighbours 1 C at 1.32 Å
Volume 365.8 Å³ per formula unit, formation energy -1.227 eV/atom

### Al2FeP3O12
Space group P1 (No. 1), 36 atoms in the conventional cell
Cell: a = 5.001 Å, b = 6.961 Å, c = 15.037 Å, α = 89.91 °, β = 89.88 °, γ = 89.88 °
Al ×1 at 0.1935 0.2477 0.9337; neighbours 4 O at 1.73 Å
Al ×1 at 0.1912 0.2498 0.6046; neighbours 4 O at 1.73 Å
Al ×1 at 0.1890 0.2520 0.2697; neighbours 4 O at 1.73 Å
Al ×1 at 0.7985 0.7456 0.7309; neighbours 4 O at 1.73 Å
Fe ×1 at 0.8150 0.7528 0.3982; neighbours 4 O at 1.85 Å
Fe ×1 at 0.8112 0.7509 0.0633; neighbours 4 O at 1.85 Å
P ×1 at 0.6908 0.4957 0.8928; neighbours 4 O at 1.52 Å
P ×1 at 0.6887 0.4974 0.5669; neighbours 4 O at 1.52 Å
P ×1 at 0.6861 0.4972 0.2300; neighbours 4 O at 1.52 Å
P ×1 at 0.2994 0.9940 0.7702; neighbours 4 O at 1.52 Å
P ×1 at 0.3190 0.0080 0.4374; neighbours 4 O at 1.52 Å
P ×1 at 0.3153 0.0081 0.1029; neighbours 4 O at 1.52 Å
O ×1 at 0.7301 0.5431 0.7947; neighbours 1 P at 1.52 Å, 1 Al at 1.74 Å
O ×1 at 0.7278 0.5431 0.4685; neighbours 1 P at 1.53 Å, 1 Fe at 1.85 Å
O ×1 at 0.7263 0.5364 0.1309; neighbours 1 P at 1.53 Å, 1 Fe at 1.85 Å
O ×1 at 0.4009 0.4400 0.9091; neighbours 1 P at 1.52 Å, 1 Al at 1.73 Å
O ×1 at 0.3977 0.4449 0.5839; neighbours 1 P at 1.52 Å, 1 Al at 1.73 Å
O ×1 at 0.3948 0.4466 0.2474; neighbours 1 P at 1.52 Å, 1 Al at 1.73 Å
O ×1 at 0.2586 0.0494 0.8671; neighbours 1 P at 1.52 Å, 1 Al at 1.74 Å
O ×1 at 0.2601 0.0599 0.5337; neighbours 1 P at 1.52 Å, 1 Al at 1.73 Å
O ×1 at 0.2567 0.0613 0.1991; neighbours 1 P at 1.52 Å, 1 Al at 1.73 Å
O ×1 at 0.5900 0.9374 0.7556; neighbours 1 P at 1.52 Å, 1 Al at 1.73 Å
O ×1 at 0.6187 0.9713 0.4261; neighbours 1 P at 1.53 Å, 1 Fe at 1.86 Å
O ×1 at 0.6144 0.9690 0.0917; neighbours 1 P at 1.53 Å, 1 Fe at 1.86 Å
O ×1 at 0.8676 0.3266 0.9189; neighbours 1 P at 1.52 Å, 1 Al at 1.73 Å
O ×1 at 0.8634 0.3270 0.5929; neighbours 1 P at 1.52 Å, 1 Al at 1.73 Å
O ×1 at 0.8604 0.3285 0.2587; neighbours 1 P at 1.52 Å, 1 Al at 1.73 Å
O ×1 at 0.7596 0.6754 0.9463; neighbours 1 P at 1.53 Å, 1 Fe at 1.86 Å
O ×1 at 0.7612 0.6753 0.6207; neighbours 1 P at 1.52 Å, 1 Al at 1.74 Å
O ×1 at 0.7592 0.6795 0.2810; neighbours 1 P at 1.53 Å, 1 Fe at 1.86 Å
O ×1 at 0.1240 0.8226 0.7473; neighbours 1 P at 1.52 Å, 1 Al at 1.73 Å
O ×1 at 0.1709 0.8234 0.4130; neighbours 1 P at 1.53 Å, 1 Fe at 1.86 Å
O ×1 at 0.1656 0.8241 0.0788; neighbours 1 P at 1.53 Å, 1 Fe at 1.86 Å
O ×1 at 0.2304 0.1669 0.7125; neighbours 1 P at 1.52 Å, 1 Al at 1.73 Å
O ×1 at 0.2324 0.1744 0.3783; neighbours 1 P at 1.52 Å, 1 Al at 1.73 Å
O ×1 at 0.2314 0.1748 0.0433; neighbours 1 P at 1.52 Å, 1 Al at 1.74 Å
Volume 261.7 Å³ per formula unit, formation energy -2.728 eV/atom

### Cu9Ta16O48
Space group Fmmm (No. 69), 292 atoms in the conventional cell
Cell: a = 15.010 Å, b = 15.018 Å, c = 15.035 Å
Ta ×32 at 0.1239 0.1256 0.3727; neighbours 6 O at 1.92–2.03 Å
Ta ×32 at 0.3783 0.6241 0.1232; neighbours 6 O at 1.91–2.04 Å
Cu ×8 at 0.7500 0.2500 0.0000; neighbours 4 O at 1.97 Å
Cu ×8 at 0.2500 0.2500 0.2500; neighbours 4 O at 1.97 Å
Cu ×8 at 0.0000 0.0000 0.2496; neighbours 4 O at 2.07 Å
Cu ×4 at 0.5000 0.0000 0.0000; neighbours 4 O at 1.98 Å
Cu ×8 at 0.2521 0.0000 0.0000; neighbours 4 O at 1.98 Å
O ×32 at 0.8426 0.7509 0.4076; neighbours 1 Cu at 1.97 Å, 2 Ta at 1.99–2.03 Å
O ×16 at 0.0935 0.9071 0.5000; neighbours 1 Cu at 1.98 Å, 2 Ta at 2.03 Å
O ×16 at 0.0000 0.1522 0.3542; neighbours 2 Ta at 1.92 Å
O ×16 at 0.5000 0.6534 0.1480; neighbours 2 Ta at 1.92 Å
O ×16 at 0.8984 0.0000 0.3430; neighbours 2 Ta at 1.97 Å, 1 Cu at 2.07 Å
O ×16 at 0.8976 0.0000 0.1560; neighbours 2 Ta at 1.95 Å, 1 Cu at 2.08 Å
O ×32 at 0.3410 0.6558 0.2497; neighbours 1 Cu at 1.97 Å, 2 Ta at 1.98–2.04 Å
O ×32 at 0.7506 0.0925 0.4065; neighbours 1 Cu at 1.98 Å, 2 Ta at 2.01–2.04 Å
O ×16 at 0.5987 0.3968 0.0000; neighbours 2 Ta at 1.91 Å
Volume 847.3 Å³ per formula unit, formation energy -2.536 eV/atom

### DyMnSn2
Space group Pbam (No. 55), 48 atoms in the conventional cell
Cell: a = 10.433 Å, b = 11.458 Å, c = 8.910 Å
Dy ×8 at 0.3308 0.9525 0.2460; neighbours 8 Sn at 3.08–3.29 Å, 4 Mn at 3.43–3.56 Å, 5 Dy at 3.70–4.53 Å
Dy ×4 at 0.3358 0.6798 0.0000; neighbours 7 Sn at 3.03–3.29 Å, 6 Mn at 3.44–3.53 Å, 4 Dy at 3.82 Å
Mn ×8 at 0.0850 0.7539 0.2477; neighbours 6 Sn at 2.73–2.88 Å, 1 Mn at 2.96 Å, 5 Dy at 3.43–3.56 Å
Mn ×4 at 0.0000 0.0000 0.2423; neighbours 6 Sn at 2.81–2.86 Å, 2 Mn at 2.96 Å, 4 Dy at 3.44–3.49 Å
Sn ×8 at 0.3325 0.6807 0.3400; neighbours 3 Mn at 2.84–2.86 Å, 3 Sn at 2.85–3.45 Å, 3 Dy at 3.03–3.23 Å
Sn ×4 at 0.0378 0.6235 0.5000; neighbours 2 Mn at 2.74 Å, 6 Sn at 2.94–3.45 Å, 4 Dy at 3.25–3.29 Å
Sn ×4 at 0.0409 0.6199 0.0000; neighbours 2 Mn at 2.73 Å, 2 Sn at 2.88–3.34 Å, 6 Dy at 3.14–3.21 Å
Sn ×4 at 0.1261 0.9060 0.5000; neighbours 4 Mn at 2.86–2.88 Å, 2 Dy at 3.16 Å, 2 Sn at 3.36–3.40 Å
Sn ×4 at 0.1325 0.8992 0.0000; neighbours 4 Mn at 2.81 Å, 5 Dy at 3.08–3.29 Å, 1 Sn at 3.34 Å
Volume 88.8 Å³ per formula unit, formation energy -0.540 eV/atom

### LiV2H2P4O16
Space group P1 (No. 1), 25 atoms in the conventional cell
Cell: a = 4.810 Å, b = 7.205 Å, c = 7.801 Å, α = 90.49 °, β = 90.42 °, γ = 104.09 °
Li ×1 at 0.3961 0.8490 0.1281; neighbours 5 O at 1.91–2.14 Å
V ×1 at 0.4971 0.0023 0.5067; neighbours 6 O at 1.82–2.04 Å
V ×1 at 0.9787 0.4801 0.9921; neighbours 6 O at 1.73–2.00 Å
P ×1 at 0.1287 0.2682 0.6452; neighbours 4 O at 1.47–1.63 Å
P ×1 at 0.3657 0.2344 0.1601; neighbours 4 O at 1.49–1.61 Å
P ×1 at 0.6167 0.7553 0.8415; neighbours 4 O at 1.50–1.55 Å
P ×1 at 0.8809 0.7365 0.3410; neighbours 4 O at 1.52–1.54 Å
H ×1 at 0.5564 0.5216 0.4872; neighbours 1 O at 1.01 Å
H ×1 at 0.9508 0.9800 0.9837; neighbours 1 O at 1.01 Å
O ×1 at 0.1495 0.8491 0.4396; neighbours 1 P at 1.54 Å, 1 V at 1.83 Å
O ×1 at 0.0288 0.3191 0.8351; neighbours 1 P at 1.63 Å, 1 V at 1.74 Å
O ×1 at 0.1779 0.3781 0.1632; neighbours 1 P at 1.53 Å, 1 V at 1.89 Å
O ×1 at 0.2657 0.4515 0.5667; neighbours 1 P at 1.47 Å
O ×1 at 0.3519 0.6556 0.9407; neighbours 1 P at 1.52 Å, 1 V at 1.97 Å, 1 Li at 1.98 Å
O ×1 at 0.5592 0.8121 0.6628; neighbours 1 P at 1.50 Å, 1 V at 1.92 Å
O ×1 at 0.2485 0.0591 0.0550; neighbours 1 P at 1.49 Å, 1 Li at 1.91 Å
O ×1 at 0.3087 0.1246 0.6768; neighbours 1 P at 1.52 Å, 1 V at 1.94 Å
O ×1 at 0.6700 0.8640 0.3224; neighbours 1 P at 1.53 Å, 1 Li at 1.99 Å, 1 V at 2.04 Å
O ×1 at 0.7413 0.9368 0.9520; neighbours 1 H at 1.01 Å, 1 P at 1.55 Å, 1 Li at 2.14 Å
O ×1 at 0.4520 0.1923 0.3377; neighbours 1 P at 1.50 Å, 1 V at 1.96 Å
O ×1 at 0.6510 0.3518 0.0659; neighbours 1 P at 1.61 Å, 1 V at 1.73 Å
O ×1 at 0.7521 0.5502 0.4324; neighbours 1 H at 1.01 Å, 1 P at 1.52 Å
O ×1 at 0.8277 0.6251 0.8360; neighbours 1 P at 1.54 Å, 1 V at 1.87 Å
O ×1 at 0.9858 0.6883 0.1650; neighbours 1 P at 1.53 Å, 1 V at 2.00 Å, 1 Li at 2.05 Å
O ×1 at 0.8432 0.1597 0.5605; neighbours 1 P at 1.55 Å, 1 V at 1.82 Å
Volume 262.2 Å³ per formula unit, formation energy -2.249 eV/atom

---

MgYTl
Space group F-43m (No. 216), 12 atoms in the conventional cell
Cell: a = 7.107 Å
Y ×4 at 0.0000 0.0000 0.5000; neighbours 4 Mg at 3.08 Å, 4 Tl at 3.08 Å
Mg ×4 at 0.7500 0.2500 0.2500; neighbours 4 Y at 3.08 Å, 6 Tl at 3.55 Å
Tl ×4 at 0.2500 0.7500 0.7500; neighbours 4 Y at 3.08 Å, 6 Mg at 3.55 Å
Volume 89.8 Å³ per formula unit, formation energy 0.200 eV/atom

MgNi2Fe3SbP6O24
Space group R3 (No. 146), 111 atoms in the conventional cell
Cell: a = 8.560 Å, c = 20.932 Å
Mg ×3 at 0.3333 0.6667 0.4166; neighbours 6 O at 2.05 Å
Fe ×3 at 0.3333 0.6667 0.5386; neighbours 6 O at 2.05–2.12 Å
Fe ×3 at 0.3333 0.6667 0.2939; neighbours 6 O at 2.04–2.17 Å
Fe ×3 at 0.3333 0.6667 0.0191; neighbours 6 O at 1.91–2.06 Å
Ni ×3 at 0.3333 0.6667 0.6680; neighbours 6 O at 2.10–2.20 Å
Ni ×3 at 0.3333 0.6667 0.1606; neighbours 6 O at 2.11–2.14 Å
Sb ×3 at 0.3333 0.6667 0.8132; neighbours 6 O at 1.91–1.99 Å
P ×9 at 0.7050 0.9967 0.2513; neighbours 4 O at 1.50–1.57 Å
P ×9 at 0.6628 0.6321 0.0845; neighbours 4 O at 1.52–1.59 Å
O ×9 at 0.5223 0.6554 0.3600; neighbours 1 P at 1.52 Å, 1 Mg at 2.05 Å, 1 Fe at 2.17 Å
O ×9 at 0.6937 0.1648 0.2681; neighbours 1 P at 1.53 Å, 1 Fe at 2.05 Å, 1 Ni at 2.10 Å
O ×9 at 0.1623 0.7071 0.8576; neighbours 1 P at 1.57 Å, 1 Sb at 1.91 Å
O ×9 at 0.5230 0.8399 0.2306; neighbours 1 P at 1.53 Å, 1 Fe at 2.04 Å, 1 Ni at 2.14 Å
O ×9 at 0.6602 0.5227 0.1419; neighbours 1 P at 1.52 Å, 1 Mg at 2.05 Å, 1 Fe at 2.12 Å
O ×9 at 0.8369 0.8274 0.0805; neighbours 1 P at 1.59 Å, 1 Sb at 1.99 Å, 1 Ni at 2.20 Å
O ×9 at 0.5042 0.6650 0.0884; neighbours 1 P at 1.52 Å, 1 Fe at 2.06 Å, 1 Ni at 2.11 Å
O ×9 at 0.4958 0.8785 0.9727; neighbours 1 P at 1.50 Å, 1 Fe at 1.91 Å
Volume 442.8 Å³ per formula unit, formation energy −2.145 eV/atom